Lowest-energy products of mixtures of solids, 0 K (computed)

ZrCl4 + WCl4: no products of lower energy found
HfO2 + Mn: no products of lower energy found
BaI2 + ThI4: no products of lower energy found